# Relaxed crystal structures (computed, from a machine-learned potential, ±0.05 eV/atom)

### CaC2
Space group Pn-3m (No. 224), 12 atoms in the conventional cell, origin choice 2
Cell: a = 6.046 Å
Ca ×4 at 0.0000 0.0000 0.5000; neighbours 6 C at 2.47 Å, 12 Ca at 4.28 Å
C ×8 at 0.3417 0.1583 0.3417; neighbours 3 C at 1.57 Å, 3 Ca at 2.47 Å
Volume 55.3 Å³ per formula unit, formation energy 0.772 eV/atom

### W2TeS3
Space group P3m1 (No. 156), 12 atoms in the conventional cell
Cell: a = 3.233 Å, c = 33.926 Å
Te ×1 at 0.3333 0.6667 0.7149; neighbours 3 W at 2.68 Å, 6 Te at 3.23 Å
Te ×1 at 0.3333 0.6667 0.6017; neighbours 3 W at 2.68 Å, 6 Te at 3.23 Å
W ×1 at 0.3333 0.6667 0.1015; neighbours 6 S at 2.42 Å
W ×1 at 0.3333 0.6667 0.4614; neighbours 6 S at 2.42 Å
W ×1 at 0.6667 0.3333 0.2817; neighbours 6 S at 2.42 Å
W ×1 at 0.6667 0.3333 0.6584; neighbours 6 Te at 2.68 Å, 6 W at 3.23 Å
S ×1 at 0.3333 0.6667 0.3271; neighbours 3 W at 2.42 Å
S ×1 at 0.6667 0.3333 0.0560; neighbours 3 W at 2.42 Å
S ×1 at 0.6667 0.3333 0.4160; neighbours 3 W at 2.42 Å
S ×1 at 0.6667 0.3333 0.1469; neighbours 3 W at 2.42 Å
S ×1 at 0.6667 0.3333 0.5069; neighbours 3 W at 2.42 Å
S ×1 at 0.3333 0.6667 0.2362; neighbours 3 W at 2.42 Å
Volume 153.5 Å³ per formula unit, formation energy -0.620 eV/atom

### Pr3GePO9
Space group P2_1/c (No. 14), 56 atoms in the conventional cell
Cell: a = 7.000 Å, b = 12.395 Å, c = 9.714 Å, β = 116.35 °
Pr ×4 at 0.8630 0.3889 0.8767; neighbours 7 O at 2.33–2.57 Å
Pr ×4 at 0.1139 0.1293 0.8557; neighbours 8 O at 2.39–2.87 Å
Pr ×4 at 0.4636 0.3664 0.1306; neighbours 8 O at 2.41–2.62 Å
Ge ×4 at 0.6946 0.6036 0.2354; neighbours 4 O at 1.73–1.78 Å
P ×4 at 0.7243 0.3345 0.5259; neighbours 4 O at 1.53–1.56 Å
O ×4 at 0.3315 0.1758 0.1217; neighbours 1 Ge at 1.73 Å, 2 Pr at 2.42–2.52 Å
O ×4 at 0.5633 0.4251 0.9148; neighbours 1 Ge at 1.78 Å, 3 Pr at 2.33–2.62 Å
O ×4 at 0.1311 0.4224 0.1248; neighbours 4 Pr at 2.34–2.41 Å
O ×4 at 0.1844 0.3272 0.8647; neighbours 1 Ge at 1.77 Å, 3 Pr at 2.43–2.50 Å
O ×4 at 0.4988 0.3366 0.3932; neighbours 1 P at 1.53 Å, 2 Pr at 2.48–2.59 Å
O ×4 at 0.7805 0.0563 0.1082; neighbours 1 P at 1.53 Å, 2 Pr at 2.39–2.50 Å
O ×4 at 0.7489 0.2526 0.6542; neighbours 1 P at 1.56 Å, 3 Pr at 2.41–2.87 Å
O ×4 at 0.8800 0.2974 0.4640; neighbours 1 P at 1.53 Å, 2 Pr at 2.44–2.48 Å
O ×4 at 0.7914 0.0276 0.7792; neighbours 1 Ge at 1.74 Å, 2 Pr at 2.40–2.48 Å
Volume 188.8 Å³ per formula unit, formation energy -3.280 eV/atom